## Crystal structures (computed, ±3 kJ/mol per atom)

ZnCu3YSe4
Space group P-43m (No. 215), 9 atoms in the conventional cell
Cell: a = 5.834 Å
Y ×1 at 0.5000 0.5000 0.5000; neighbours 4 Se at 2.62 Å
Zn ×1 at 0.0000 0.0000 0.0000; neighbours 4 Se at 2.44 Å
Cu ×3 at 0.5000 0.0000 0.5000; neighbours 4 Se at 2.56 Å
Se ×4 at 0.7590 0.7590 0.7590; neighbours 1 Zn at 2.44 Å, 3 Cu at 2.56 Å, 1 Y at 2.62 Å
Volume 198.6 Å³ per formula unit, formation energy -648 kJ/mol

---

Cu3P8N2O24
Space group P-1 (No. 2), 37 atoms in the conventional cell
Cell: a = 7.193 Å, b = 7.698 Å, c = 9.679 Å, α = 68.89 °, β = 70.42 °, γ = 79.09 °
Cu ×1 at 0.0000 0.5000 0.0000; neighbours 6 O at 1.94–2.27 Å
Cu ×2 at 0.6377 0.0456 0.5946; neighbours 5 O at 1.82–2.24 Å
P ×2 at 0.6375 0.3705 0.2940; neighbours 4 O at 1.47–1.58 Å
P ×2 at 0.2780 0.3501 0.2265; neighbours 4 O at 1.46–1.58 Å
P ×2 at 0.0574 0.2244 0.5487; neighbours 4 O at 1.46–1.60 Å
P ×2 at 0.2698 0.2626 0.7565; neighbours 4 O at 1.46–1.61 Å
N ×2 at 0.6733 0.1553 0.9334
O ×2 at 0.4859 0.4189 0.1962; neighbours 2 P at 1.58 Å
O ×2 at 0.1548 0.3765 0.3877; neighbours 2 P at 1.58–1.60 Å
O ×2 at 0.1159 0.2889 0.6642; neighbours 2 P at 1.57 Å
O ×2 at 0.3854 0.4484 0.6587; neighbours 2 P at 1.58–1.61 Å
O ×2 at 0.8394 0.3339 0.1999; neighbours 1 P at 1.47 Å, 1 Cu at 2.00 Å
O ×2 at 0.5420 0.2176 0.4399; neighbours 1 P at 1.52 Å, 1 Cu at 1.84 Å
O ×2 at 0.2017 0.4744 0.0993; neighbours 1 P at 1.46 Å, 1 Cu at 1.94 Å
O ×2 at 0.2954 0.1428 0.2467; neighbours 1 P at 1.52 Å, 1 Cu at 1.82 Å
O ×2 at 0.1641 0.0337 0.5494; neighbours 1 P at 1.52 Å, 1 Cu at 1.82 Å
O ×2 at 0.8420 0.2414 0.5824; neighbours 1 P at 1.46 Å, 1 Cu at 2.24 Å
O ×2 at 0.1645 0.2580 0.9154; neighbours 1 P at 1.46 Å, 1 Cu at 2.27 Å
O ×2 at 0.4179 0.0978 0.7399; neighbours 1 P at 1.51 Å, 1 Cu at 1.82 Å
Volume 469.6 Å³ per formula unit, formation energy -5843 kJ/mol